# Crystal structure (computed, machine-learned potential, ±0.05 eV per atom)

### Mg17PdAl11
Space group Cm (No. 8), 58 atoms in the conventional cell
Cell: a = 10.422 Å, b = 14.708 Å, c = 8.991 Å, β = 124.93 °
Mg ×2 at 0.1857 0.5000 0.2920; neighbours 5 Al at 2.88–3.16 Å, 8 Mg at 3.03–3.49 Å
Mg ×2 at 0.8878 0.5000 0.7147; neighbours 1 Pd at 2.81 Å, 4 Al at 2.98–3.21 Å, 8 Mg at 3.02–3.45 Å
Mg ×2 at 0.5010 0.5000 0.3464; neighbours 7 Mg at 3.00–3.50 Å, 6 Al at 3.07–3.09 Å
Mg ×2 at 0.5016 0.5000 0.9946; neighbours 1 Pd at 3.05 Å, 4 Mg at 3.05–3.17 Å, 11 Al at 3.10–3.22 Å
Mg ×2 at 0.1517 0.5000 0.6560; neighbours 7 Mg at 3.02–3.49 Å, 6 Al at 3.05–3.13 Å
Mg ×4 at 0.9555 0.3613 0.9988; neighbours 4 Al at 2.87–3.02 Å, 7 Mg at 2.97–3.18 Å, 1 Pd at 3.10 Å
Mg ×4 at 0.6596 0.3460 0.6110; neighbours 4 Al at 2.86–3.22 Å, 1 Pd at 2.88 Å, 8 Mg at 3.00–3.38 Å
Mg ×4 at 0.0593 0.3417 0.4003; neighbours 5 Al at 2.87–3.19 Å, 7 Mg at 3.02–3.17 Å
Mg ×4 at 0.6713 0.3311 0.9941; neighbours 1 Pd at 2.96 Å, 5 Mg at 2.97–3.38 Å, 5 Al at 2.99–3.09 Å
Mg ×4 at 0.9837 0.3015 0.6838; neighbours 5 Al at 2.86–3.15 Å, 8 Mg at 3.03–3.49 Å
Mg ×4 at 0.8014 0.8011 0.3147; neighbours 5 Al at 2.90–3.14 Å, 8 Mg at 3.07–3.50 Å
Al ×2 at 0.8627 0.5000 0.1685; neighbours 1 Pd at 2.55 Å, 2 Al at 2.76 Å, 8 Mg at 2.88–3.14 Å
Al ×4 at 0.2235 0.4093 0.0005; neighbours 3 Al at 2.67–2.75 Å, 8 Mg at 2.87–3.22 Å
Al ×4 at 0.9138 0.9088 0.6371; neighbours 1 Pd at 2.66 Å, 2 Al at 2.68 Å, 8 Mg at 2.86–3.19 Å
Al ×4 at 0.7765 0.4076 0.3661; neighbours 3 Al at 2.69–2.76 Å, 8 Mg at 2.86–3.20 Å
Al ×4 at 0.0031 0.8170 0.1844; neighbours 3 Al at 2.69–2.75 Å, 8 Mg at 2.87–3.22 Å
Al ×4 at 0.3155 0.3162 0.8117; neighbours 3 Al at 2.69–2.75 Å, 8 Mg at 2.87–3.18 Å
Pd ×2 at 0.6823 0.5000 0.8223; neighbours 3 Al at 2.55–2.66 Å, 8 Mg at 2.81–3.10 Å
Volume 564.9 Å³ per formula unit, formation energy -2.61 eV per formula unit

* * *

# Crystal structures (±0.05 eV/atom)

### Nd2PtGe3
Space group Pmm2 (No. 25), 6 atoms in the conventional cell
Cell: a = 4.091 Å, b = 4.341 Å, c = 7.226 Å
Nd ×1 at 0.0000 0.5000 0.0020; neighbours 2 Pt at 3.12 Å, 10 Ge at 3.19–3.23 Å, 8 Nd at 4.09–4.34 Å
Nd ×1 at 0.0000 0.0000 0.4992; neighbours 8 Ge at 3.12–3.21 Å, 4 Pt at 3.23 Å, 8 Nd at 4.09–4.34 Å
Ge ×1 at 0.5000 0.0000 0.8335; neighbours 3 Ge at 2.46–2.49 Å, 6 Nd at 3.17–3.22 Å
Ge ×1 at 0.5000 0.0000 0.1735; neighbours 2 Pt at 2.44 Å, 1 Ge at 2.46 Å, 6 Nd at 3.12–3.23 Å
Ge ×1 at 0.5000 0.5000 0.6635; neighbours 1 Pt at 2.42 Å, 2 Ge at 2.49 Å, 6 Nd at 3.19–3.21 Å
Pt ×1 at 0.5000 0.5000 0.3282; neighbours 3 Ge at 2.42–2.44 Å, 6 Nd at 3.12–3.23 Å
Volume 128.3 Å³ per formula unit, formation energy -0.976 eV/atom

---

### SnPtS
Space group P2_13 (No. 198), 12 atoms in the conventional cell
Cell: a = 6.096 Å
Sn ×4 at 0.8800 0.1200 0.6200; neighbours 1 S at 2.52 Å
Pt ×4 at 0.5115 0.4885 0.9885; neighbours 3 S at 2.48 Å
S ×4 at 0.1189 0.8811 0.3811; neighbours 3 Pt at 2.48 Å, 1 Sn at 2.52 Å
Volume 56.6 Å³ per formula unit, formation energy -0.641 eV/atom

---

### DyY3O6
Space group C2 (No. 5), 80 atoms in the conventional cell
Cell: a = 14.969 Å, b = 10.585 Å, c = 10.583 Å, β = 135.00 °
Dy ×2 at 0.0000 0.9671 0.5000; neighbours 6 O at 2.25–2.33 Å
Dy ×4 at 0.2505 0.2503 0.7183; neighbours 6 O at 2.24–2.33 Å
Dy ×2 at 0.5000 0.9683 0.5000; neighbours 6 O at 2.24–2.33 Å
Y ×2 at 0.5000 0.5328 0.0000; neighbours 6 O at 2.24–2.32 Å
Y ×4 at 1.0000 0.2500 0.7503; neighbours 6 O at 2.28 Å
Y ×4 at 0.2503 0.7499 0.7830; neighbours 6 O at 2.24–2.33 Å
Y ×4 at 0.2822 0.0001 0.0318; neighbours 6 O at 2.24–2.33 Å
Y ×4 at 0.2827 0.5002 0.5328; neighbours 6 O at 2.24–2.33 Å
Y ×4 at 0.5002 0.2499 0.2502; neighbours 6 O at 2.27 Å
Y ×2 at 0.5000 0.0320 0.0000; neighbours 6 O at 2.24–2.33 Å
O ×4 at 0.1302 0.8899 0.7823; neighbours 3 Y at 2.24–2.33 Å, 1 Dy at 2.27 Å
O ×4 at 0.1301 0.1095 0.9782; neighbours 4 Y at 2.24–2.32 Å
O ×4 at 0.6407 0.8486 0.7609; neighbours 2 Dy at 2.24–2.33 Å, 2 Y at 2.27–2.28 Å
O ×4 at 0.1404 0.1517 0.2602; neighbours 4 Y at 2.24–2.32 Å
O ×4 at 0.3598 0.1516 0.9797; neighbours 1 Dy at 2.24 Å, 3 Y at 2.27–2.33 Å
O ×4 at 0.8591 0.8483 0.4790; neighbours 3 Y at 2.24–2.28 Å, 1 Dy at 2.33 Å
O ×4 at 0.9015 0.6199 0.2918; neighbours 1 Dy at 2.24 Å, 3 Y at 2.27–2.33 Å
O ×4 at 0.4016 0.8801 0.0110; neighbours 4 Y at 2.24–2.33 Å
O ×4 at 0.9022 0.8803 0.7924; neighbours 3 Y at 2.24–2.33 Å, 1 Dy at 2.27 Å
O ×4 at 0.4019 0.6199 0.5117; neighbours 2 Dy at 2.25–2.28 Å, 2 Y at 2.28–2.32 Å
O ×4 at 0.6301 0.1092 0.2816; neighbours 3 Y at 2.24–2.28 Å, 1 Dy at 2.33 Å
O ×4 at 0.6302 0.8906 0.4784; neighbours 2 Y at 2.24–2.28 Å, 2 Dy at 2.27–2.33 Å
Volume 148.2 Å³ per formula unit, formation energy -3.966 eV/atom

---

### CdGeN2
Space group Pna2_1 (No. 33), 16 atoms in the conventional cell
Cell: a = 5.595 Å, b = 6.856 Å, c = 5.398 Å
Cd ×4 at 0.5795 0.8764 0.9969; neighbours 4 N at 2.23–2.26 Å
Ge ×4 at 0.5670 0.3745 0.0003; neighbours 4 N at 1.84–1.86 Å
N ×4 at 0.5482 0.4065 0.3415; neighbours 2 Ge at 1.84 Å, 2 Cd at 2.23–2.25 Å
N ×4 at 0.6134 0.8430 0.4114; neighbours 2 Ge at 1.86 Å, 2 Cd at 2.25 Å
Volume 51.8 Å³ per formula unit, formation energy -0.097 eV/atom